Lowest-energy products of mixtures of solids, 0 K (calculated, machine-learned potential)

2 Cr2S3 + 3 Th ⟶ 4 Cr + 3 ThS2   -11.57 ± 1.1 eV
Ce2O3 + Pu: no products of lower energy found
HfI4 + PbI2: no products of lower energy found
CaTe + PdTe: no products of lower energy found
4 BiF3 + 3 Th ⟶ 4 Bi + 3 ThF4   -27.84 ± 0.4 eV
ThI4 + PdI2: no products of lower energy found
DyF3 + Rh: no products of lower energy found
12 TlF + 3 Sn ⟶ 8 Tl + Tl2SnF6 + 2 TlSnF3   -2.08 ± 0.5 eV
AlF3 + ThF4: no products of lower energy found
RhCl3 + TiCl4: no products of lower energy found

* * *

Rb2S + La2S3 -> 2 RbLaS2
Formation energies (kJ/mol): Rb2S -350.83; La2S3 -1201.42; RbLaS2 -831.86.
ΔE = 2×(-831.86) − 1×(-350.83) − 1×(-1201.42) ≈ -111 ± 18 kJ/mol

PdSe2 + 2 Mg -> Pd + 2 MgSe
Formation energies (kJ/mol): PdSe2 -94.3; Mg 0.0; Pd 0.0; MgSe -293.7.
ΔE = 1×(0.0) + 2×(-293.7) − 1×(-94.3) − 2×(0.0) ≈ -493 ± 18 kJ/mol

ReO2 + 2 Eu -> Re + 2 EuO
Formation energies (kJ/mol): ReO2 -446; Eu 0; Re 0; EuO -596.
ΔE = 1×(0) + 2×(-596) − 1×(-446) − 2×(0) = -746 ± 10 kJ/mol

2 RbF + 2 SnF2 -> Sn + Rb2SnF6
Formation energies (kJ/mol): RbF -557.6; SnF2 -682.3; Sn 0.0; Rb2SnF6 -2595.4.
ΔE = 1×(0.0) + 1×(-2595.4) − 2×(-557.6) − 2×(-682.3) ≈ -116 ± 19 kJ/mol